Crystal structures (calculated, machine-learned potential, ±0.05 eV/atom)

ZrNi2Si2
Space group I4/mmm (No. 139), 10 atoms in the conventional cell
Cell: a = 3.746 Å, c = 9.674 Å
Zr ×2 at 0.0000 0.0000 0.0000; neighbours 8 Si at 2.89 Å, 8 Ni at 3.06 Å, 4 Zr at 3.75 Å
Si ×4 at 0.5000 0.5000 0.1194; neighbours 4 Ni at 2.26 Å, 1 Si at 2.31 Å, 4 Zr at 2.89 Å
Ni ×4 at 0.0000 0.5000 0.2500; neighbours 4 Si at 2.26 Å, 4 Ni at 2.65 Å, 4 Zr at 3.06 Å
Volume 67.9 Å³ per formula unit, formation energy -0.825 eV/atom
Same arrangement of atoms: LuCr2Si2, NdAg2Ge2, NpCr2Si2, CaZn2Ge2

SmNi3
Space group R-3m (No. 166), 36 atoms in the conventional cell
Cell: a = 4.975 Å, c = 24.447 Å
Sm ×6 at 0.6667 0.3333 0.1943; neighbours 12 Ni at 2.86–3.11 Å, 4 Sm at 3.17–3.40 Å
Sm ×3 at 0.0000 0.0000 0.0000; neighbours 18 Ni at 2.87–3.19 Å, 2 Sm at 3.40 Å
Ni ×18 at 0.6666 0.8333 0.2518; neighbours 7 Ni at 2.45–2.53 Å, 5 Sm at 2.86–3.19 Å
Ni ×6 at 0.6667 0.3333 0.0005; neighbours 9 Ni at 2.45–2.87 Å, 3 Sm at 2.87 Å
Ni ×3 at 0.3333 0.6667 0.1667; neighbours 6 Ni at 2.53 Å, 6 Sm at 2.95 Å
Volume 58.2 Å³ per formula unit, formation energy -0.370 eV/atom
Same arrangement of atoms: YFe3, YCo3, TmCo3, SmCo3

Sm2Ni7
Space group R-3m (No. 166), 54 atoms in the conventional cell
Cell: a = 4.951 Å, c = 36.258 Å
Sm ×6 at 0.0000 0.0000 0.9494; neighbours 18 Ni at 2.86–3.26 Å, 2 Sm at 3.50–3.67 Å
Sm ×6 at 0.0000 0.0000 0.8529; neighbours 12 Ni at 2.83–3.14 Å, 4 Sm at 3.19–3.50 Å
Ni ×3 at 0.6667 0.3333 0.8333; neighbours 6 Ni at 2.53 Å, 6 Sm at 2.95 Å
Ni ×6 at 0.0000 0.0000 0.7217; neighbours 9 Ni at 2.43–2.86 Å, 3 Sm at 2.86 Å
Ni ×6 at 0.6667 0.3333 0.9454; neighbours 9 Ni at 2.44–2.86 Å, 3 Sm at 2.86 Å
Ni ×9 at 0.8333 0.6667 0.6667; neighbours 8 Ni at 2.44–2.48 Å, 4 Sm at 3.08 Å
Ni ×18 at 0.0002 0.5001 0.8908; neighbours 7 Ni at 2.43–2.53 Å, 5 Sm at 2.83–3.26 Å
Volume 128.3 Å³ per formula unit, formation energy -0.348 eV/atom
Same arrangement of atoms: Ce2Ir7, La2Ir7, Sm2Co7, Nd2Co7

Sm2Ni7
Space group P6_3/mmc (No. 194), 36 atoms in the conventional cell
Cell: a = 4.951 Å, c = 24.175 Å
Sm ×4 at 0.3333 0.6667 0.4707; neighbours 12 Ni at 2.83–3.14 Å, 4 Sm at 3.19–3.50 Å
Sm ×4 at 0.3333 0.6667 0.3260; neighbours 18 Ni at 2.86–3.26 Å, 2 Sm at 3.50–3.68 Å
Ni ×2 at 0.0000 0.0000 0.5000; neighbours 6 Ni at 2.53 Å, 6 Sm at 2.94 Å
Ni ×6 at 0.8331 0.1669 0.2500; neighbours 8 Ni at 2.44–2.48 Å, 4 Sm at 3.08 Å
Ni ×12 at 0.8332 0.1668 0.4139; neighbours 7 Ni at 2.43–2.53 Å, 5 Sm at 2.83–3.26 Å
Ni ×4 at 0.0000 0.0000 0.3320; neighbours 9 Ni at 2.44–2.86 Å, 3 Sm at 2.86 Å
Ni ×4 at 0.3333 0.6667 0.6675; neighbours 9 Ni at 2.43–2.86 Å, 3 Sm at 2.86 Å
Volume 128.3 Å³ per formula unit, formation energy -0.348 eV/atom
Same arrangement of atoms: Th2Fe7, Sm2Co7, Y2Ni7, Er2Ni7

---

Crystal structures (±1.2 kcal/mol per atom)

### Sm3Ni
Space group Pnma (No. 62), 16 atoms in the conventional cell
Cell: a = 6.992 Å, b = 9.674 Å, c = 6.300 Å
Sm ×8 at 0.6777 0.0644 0.8277; neighbours 3 Ni at 2.80–3.41 Å, 11 Sm at 3.53–3.92 Å
Sm ×4 at 0.5335 0.2500 0.3575; neighbours 3 Ni at 2.78–3.80 Å, 12 Sm at 3.58–3.92 Å
Ni ×4 at 0.8863 0.2500 0.5626; neighbours 9 Sm at 2.78–3.80 Å
Volume 106.5 Å³ per formula unit, formation energy -18 kcal/mol

### SmNi5
Space group P6/mmm (No. 191), 6 atoms in the conventional cell
Cell: a = 4.898 Å, c = 3.943 Å
Sm ×1 at 0.0000 0.0000 0.0000; neighbours 18 Ni at 2.83–3.14 Å, 8 Sm at 3.94–4.90 Å
Ni ×2 at 0.3333 0.6667 0.0000; neighbours 9 Ni at 2.43–2.83 Å, 3 Sm at 2.83 Å
Ni ×3 at 0.5000 0.0000 0.5000; neighbours 8 Ni at 2.43–2.45 Å, 4 Sm at 3.14 Å
Volume 81.9 Å³ per formula unit, formation energy -41 kcal/mol
Same arrangement of atoms: LaNi5, ThFe5, ThNi5, NdCo5

### SmNiSn
Space group P-62m (No. 189), 9 atoms in the conventional cell
Cell: a = 7.274 Å, c = 3.968 Å
Sm ×3 at 0.5897 0.0000 0.5000; neighbours 5 Ni at 2.96–2.98 Å, 6 Sn at 3.15–3.28 Å, 6 Sm at 3.81–3.97 Å
Ni ×2 at 0.3333 0.6667 0.0000; neighbours 3 Sn at 2.76 Å, 6 Sm at 2.96 Å
Ni ×1 at 0.0000 0.0000 0.5000; neighbours 6 Sn at 2.71 Å, 3 Sm at 2.98 Å
Sn ×3 at 0.2530 0.0000 0.0000; neighbours 4 Ni at 2.71–2.76 Å, 6 Sm at 3.15–3.28 Å, 2 Sn at 3.19 Å
Volume 60.6 Å³ per formula unit, formation energy -52 kcal/mol
Same arrangement of atoms: YbPtSn, YCuAl, MgYCu, MgSmPt

### Sm2NiSn4
Space group Amm2 (No. 38), 14 atoms in the conventional cell
Cell: a = 4.391 Å, b = 4.412 Å, c = 17.157 Å
Sm ×2 at 0.0000 0.0000 0.1055; neighbours 10 Sn at 3.19–3.38 Å, 1 Ni at 3.56 Å, 6 Sm at 4.21–4.41 Å
Sm ×2 at 0.5000 0.5000 0.3963; neighbours 10 Sn at 3.28–3.64 Å, 4 Ni at 3.42 Å, 6 Sm at 4.21–4.41 Å
Ni ×2 at 0.0000 0.0000 0.3132; neighbours 5 Sn at 2.45–2.52 Å, 5 Sm at 3.42–3.56 Å
Sn ×2 at 0.0000 0.5000 0.2419; neighbours 2 Ni at 2.52 Å, 4 Sn at 3.11 Å, 4 Sm at 3.22–3.44 Å
Sn ×2 at 0.5000 0.0000 0.2422; neighbours 2 Ni at 2.51 Å, 4 Sn at 3.11 Å, 4 Sm at 3.21–3.44 Å
Sn ×2 at 0.0000 0.0000 0.4562; neighbours 1 Ni at 2.45 Å, 2 Sn at 2.88 Å, 6 Sm at 3.28–3.38 Å
Sn ×2 at 0.5000 0.5000 0.0648; neighbours 2 Sn at 2.88 Å, 6 Sm at 3.19–3.64 Å
Volume 166.2 Å³ per formula unit, formation energy -118 kcal/mol

### SmNi3Sn2
Space group P-62m (No. 189), 18 atoms in the conventional cell
Cell: a = 9.257 Å, c = 4.231 Å
Sm ×2 at 0.3333 0.6667 0.0000; neighbours 9 Ni at 3.14–3.31 Å, 9 Sn at 3.42–3.48 Å, 2 Sm at 4.23 Å
Sm ×1 at 0.0000 0.0000 0.5000; neighbours 12 Ni at 3.04–3.41 Å, 6 Sn at 3.20 Å, 2 Sm at 4.23 Å
Ni ×6 at 0.1652 0.3779 0.5000; neighbours 4 Sn at 2.47–2.58 Å, 3 Ni at 2.65–2.72 Å, 3 Sm at 3.04–3.14 Å
Ni ×3 at 0.7105 0.0000 0.0000; neighbours 4 Sn at 2.55–2.67 Å, 4 Ni at 2.72 Å, 4 Sm at 3.31–3.41 Å
Sn ×3 at 0.2596 0.0000 0.0000; neighbours 6 Ni at 2.52–2.55 Å, 4 Sm at 3.20–3.48 Å, 2 Sn at 3.31 Å
Sn ×3 at 0.5347 0.0000 0.5000; neighbours 6 Ni at 2.47–2.67 Å, 2 Sn at 3.31 Å, 4 Sm at 3.42 Å
Volume 104.7 Å³ per formula unit, formation energy -76 kcal/mol
Same arrangement of atoms: TbNi3Sn2

### SmNiSn
Space group Pnma (No. 62), 12 atoms in the conventional cell
Cell: a = 7.271 Å, b = 4.503 Å, c = 7.588 Å
Sm ×4 at 0.0157 0.7500 0.7999; neighbours 6 Ni at 3.01–3.36 Å, 6 Sn at 3.14–3.23 Å, 6 Sm at 3.71–4.50 Å
Ni ×4 at 0.3054 0.7500 0.0841; neighbours 4 Sn at 2.60–2.78 Å, 6 Sm at 3.01–3.36 Å
Sn ×4 at 0.1881 0.7500 0.4118; neighbours 4 Ni at 2.60–2.78 Å, 6 Sm at 3.14–3.23 Å
Volume 62.1 Å³ per formula unit, formation energy -54 kcal/mol

### SmNi2Sn2
Space group I4/mmm (No. 139), 10 atoms in the conventional cell
Cell: a = 4.331 Å, c = 10.444 Å
Sm ×2 at 0.0000 0.0000 0.0000; neighbours 10 Sn at 3.37–3.83 Å, 8 Ni at 3.39 Å, 4 Sm at 4.33 Å
Ni ×4 at 0.0000 0.5000 0.7500; neighbours 4 Sn at 2.48 Å, 4 Ni at 3.06 Å, 4 Sm at 3.39 Å
Sn ×4 at 0.5000 0.5000 0.8664; neighbours 4 Ni at 2.48 Å, 1 Sn at 2.79 Å, 5 Sm at 3.37–3.83 Å
Volume 97.9 Å³ per formula unit, formation energy -67 kcal/mol
Same arrangement of atoms: NpFe2Si2, SmNi2Si2, ErRu2Ge2, CeNi2As2

### SmNi4Sn2
Space group I4/mcm (No. 140), 28 atoms in the conventional cell
Cell: a = 7.607 Å, c = 7.842 Å
Sm ×4 at 0.0000 0.0000 0.2500; neighbours 8 Ni at 3.02 Å, 8 Sn at 3.47 Å, 2 Sm at 3.92 Å
Ni ×16 at 0.6391 0.1391 0.1650; neighbours 5 Ni at 2.50–2.99 Å, 4 Sn at 2.52–2.64 Å, 2 Sm at 3.02 Å
Sn ×8 at 0.8405 0.3405 0.0000; neighbours 8 Ni at 2.52–2.64 Å, 1 Sn at 3.43 Å, 4 Sm at 3.47 Å
Volume 113.4 Å³ per formula unit, formation energy -80 kcal/mol
Same arrangement of atoms: CeNi4Sn2, NdNi4Sn2, PrNi4Sn2, CaNi4Sn2